Crystal structures (calculated, from a machine-learned potential, ±0.03 eV/atom)

### TbEu2SnO6
Space group Fm-3m (No. 225), 40 atoms in the conventional cell
Cell: a = 8.271 Å
Tb ×4 at 0.0000 0.5000 0.5000; neighbours 6 O at 2.11 Å
Eu ×8 at 0.2500 0.7500 0.2500; neighbours 12 O at 2.92 Å
Sn ×4 at 0.0000 0.5000 0.0000; neighbours 6 O at 2.02 Å
O ×24 at 0.7446 0.5000 0.5000; neighbours 1 Sn at 2.02 Å, 1 Tb at 2.11 Å, 4 Eu at 2.92 Å
Volume 141.4 Å³ per formula unit, formation energy -2.928 eV/atom
Same arrangement of atoms: K2NaGaF6, Rb2HgAsBr6, K2CuInBr6, Cs2LiLuCl6

---

### EuTi4SnO12
Space group P1 (No. 1), 18 atoms in the conventional cell
Cell: a = 5.239 Å, b = 5.280 Å, c = 7.755 Å, α = 91.34 °, β = 90.49 °, γ = 90.89 °
Eu ×1 at 0.5161 0.5558 0.5012; neighbours 10 O at 2.29–2.96 Å
Ti ×1 at 0.9915 0.5085 0.2469; neighbours 6 O at 1.81–2.21 Å
Ti ×1 at 0.0143 0.4887 0.7358; neighbours 6 O at 1.82–2.13 Å
Ti ×1 at 0.5106 0.0193 0.7590; neighbours 6 O at 1.83–2.03 Å
Ti ×1 at 0.4880 0.0060 0.2364; neighbours 6 O at 1.82–2.07 Å
Sn ×1 at 0.9894 0.9500 0.9704; neighbours 7 O at 1.98–2.93 Å
O ×1 at 0.6826 0.2836 0.2983; neighbours 2 Ti at 1.82–2.04 Å, 1 Eu at 2.29 Å
O ×1 at 0.3015 0.6852 0.2594; neighbours 2 Ti at 1.86–1.95 Å, 1 Eu at 2.30 Å
O ×1 at 0.3002 0.7150 0.7560; neighbours 2 Ti at 1.90–1.93 Å, 1 Eu at 2.43 Å, 1 Sn at 2.64 Å
O ×1 at 0.6837 0.3172 0.7221; neighbours 2 Ti at 1.83–1.94 Å, 1 Eu at 2.32 Å
O ×1 at 0.1649 0.1463 0.1670; neighbours 2 Ti at 1.94–2.21 Å, 1 Sn at 2.03 Å
O ×1 at 0.7804 0.7677 0.2951; neighbours 2 Ti at 1.81–2.05 Å, 1 Eu at 2.41 Å, 1 Sn at 2.93 Å
O ×1 at 0.7981 0.8059 0.7237; neighbours 2 Ti at 1.91–2.04 Å, 1 Sn at 2.26 Å, 1 Eu at 2.59 Å
O ×1 at 0.1796 0.1839 0.8151; neighbours 2 Ti at 1.95–2.00 Å, 1 Sn at 2.00 Å
O ×1 at 0.9740 0.5789 0.0027; neighbours 2 Ti at 1.94–2.13 Å, 1 Sn at 1.98 Å
O ×1 at 0.0687 0.4508 0.5059; neighbours 2 Ti at 1.82–2.08 Å, 2 Eu at 2.40–2.96 Å
O ×1 at 0.6166 0.0156 0.0041; neighbours 2 Ti at 1.93–1.98 Å, 1 Sn at 2.01 Å
O ×1 at 0.4419 0.0239 0.5007; neighbours 2 Ti at 2.03–2.07 Å, 2 Eu at 2.51–2.83 Å
Volume 214.4 Å³ per formula unit, formation energy -2.796 eV/atom

---

### EuZrSnVO6
Space group F-43m (No. 216), 40 atoms in the conventional cell
Cell: a = 7.949 Å
Eu ×4 at 0.7500 0.7500 0.7500; neighbours 12 O at 2.81 Å
Zr ×4 at 0.5000 0.5000 0.5000; neighbours 6 O at 2.06 Å
V ×4 at 0.0000 0.5000 0.5000; neighbours 6 O at 1.91 Å
Sn ×4 at 0.7500 0.7500 0.2500; neighbours 12 O at 2.81 Å
O ×24 at 0.2592 0.0000 0.5000; neighbours 1 V at 1.91 Å, 1 Zr at 2.06 Å, 2 Eu at 2.81 Å, 2 Sn at 2.81 Å
Volume 125.6 Å³ per formula unit, formation energy -2.757 eV/atom
Same arrangement of atoms: BaSrNiCeO6, BaSrInNbO6, NaSrSmWO6, SrEuGaNbO6

---

### EuZr2SnO6
Space group Amm2 (No. 38), 20 atoms in the conventional cell
Cell: a = 4.117 Å, b = 8.162 Å, c = 8.304 Å
Eu ×2 at 0.5000 0.0000 0.4762; neighbours 10 O at 2.64–2.98 Å
Zr ×4 at 0.0000 0.2519 0.7388; neighbours 6 O at 1.99–2.24 Å
Sn ×2 at 0.5000 0.0000 0.9398; neighbours 4 O at 2.24–2.31 Å
O ×4 at 0.5000 0.2117 0.7689; neighbours 2 Zr at 2.10 Å, 1 Sn at 2.24 Å, 2 Eu at 2.92–2.98 Å
O ×4 at 0.0000 0.7996 0.5050; neighbours 2 Zr at 1.99–2.24 Å, 2 Eu at 2.64 Å
O ×2 at 0.0000 0.0000 0.8145; neighbours 2 Zr at 2.15 Å, 2 Sn at 2.31 Å
O ×2 at 0.0000 0.0000 0.2439; neighbours 2 Zr at 2.03 Å, 2 Eu at 2.82 Å
Volume 139.5 Å³ per formula unit, formation energy -3.184 eV/atom

Crystal structures (±0.03 eV per atom)

### Eu2ZrSnO6
Space group Fm-3m (No. 225), 40 atoms in the conventional cell
Cell: a = 8.150 Å
Eu ×8 at 0.7500 0.2500 0.7500; neighbours 12 O at 2.88 Å
Zr ×4 at 0.0000 0.5000 0.0000; neighbours 6 O at 2.05 Å
Sn ×4 at 0.5000 0.5000 0.0000; neighbours 6 O at 2.02 Å
O ×24 at 0.7480 0.5000 0.0000; neighbours 1 Sn at 2.02 Å, 1 Zr at 2.05 Å, 4 Eu at 2.88 Å
Volume 135.4 Å³ per formula unit, formation energy -31.04 eV per formula unit

---

### EuZr4SnO12
Space group Cm (No. 8), 36 atoms in the conventional cell
Cell: a = 7.814 Å, b = 7.995 Å, c = 8.037 Å, β = 90.67 °
Eu ×2 at 0.4949 0.0000 0.9995; neighbours 10 O at 2.32–3.23 Å
Zr ×4 at 0.7617 0.7692 0.2512; neighbours 6 O at 2.01–2.22 Å
Zr ×4 at 0.7440 0.7580 0.7551; neighbours 6 O at 2.02–2.21 Å
Sn ×2 at 0.0389 0.0000 0.5351; neighbours 5 O at 1.98–2.14 Å
O ×4 at 0.5000 0.8221 0.2285; neighbours 2 Zr at 2.01–2.09 Å, 1 Eu at 2.33 Å
O ×4 at 0.4892 0.1807 0.7731; neighbours 2 Zr at 2.02–2.06 Å, 1 Eu at 2.32 Å
O ×2 at 0.2353 0.0000 0.1858; neighbours 2 Zr at 2.22 Å, 1 Eu at 2.54 Å
O ×2 at 0.8663 0.0000 0.3363; neighbours 1 Sn at 2.08 Å, 2 Zr at 2.13 Å
O ×2 at 0.8261 0.0000 0.6713; neighbours 1 Sn at 2.00 Å, 2 Zr at 2.15 Å
O ×2 at 0.1796 0.0000 0.7645; neighbours 2 Zr at 2.13 Å, 1 Sn at 2.14 Å, 1 Eu at 3.09 Å
O ×4 at 0.7423 0.8196 0.0026; neighbours 2 Zr at 2.04 Å, 2 Eu at 2.41–3.23 Å
O ×4 at 0.6863 0.6960 0.4929; neighbours 1 Sn at 1.98 Å, 2 Zr at 2.12–2.21 Å
Volume 251.0 Å³ per formula unit, formation energy -55.39 eV per formula unit

---

### SrEuTi4O12
Space group P1 (No. 1), 18 atoms in the conventional cell
Cell: a = 5.412 Å, b = 5.420 Å, c = 7.740 Å, α = 92.46 °, β = 92.13 °, γ = 92.31 °
Sr ×1 at 0.9906 0.9922 0.5228; neighbours 12 O at 2.48–3.37 Å
Eu ×1 at 0.5125 0.5313 0.9730; neighbours 11 O at 2.40–2.91 Å
Ti ×1 at 0.4980 0.0267 0.7410; neighbours 6 O at 1.81–2.12 Å
Ti ×1 at 0.4728 0.0210 0.2595; neighbours 6 O at 1.83–2.17 Å
Ti ×1 at 0.9913 0.5221 0.7435; neighbours 6 O at 1.81–2.11 Å
Ti ×1 at 0.0131 0.4683 0.2592; neighbours 6 O at 1.84–2.14 Å
O ×1 at 0.7693 0.2564 0.7891; neighbours 2 Ti at 1.89 Å, 1 Eu at 2.51 Å, 1 Sr at 2.79 Å
O ×1 at 0.6889 0.2847 0.2086; neighbours 2 Ti at 1.87–2.00 Å, 1 Eu at 2.49 Å, 1 Sr at 3.37 Å
O ×1 at 0.2649 0.7596 0.7676; neighbours 2 Ti at 1.90–1.92 Å, 1 Eu at 2.45 Å, 1 Sr at 2.74 Å
O ×1 at 0.2826 0.6919 0.2239; neighbours 2 Ti at 1.89–2.03 Å, 1 Eu at 2.49 Å, 1 Sr at 3.26 Å
O ×1 at 0.7567 0.7468 0.7710; neighbours 2 Ti at 1.81–2.12 Å, 1 Eu at 2.40 Å, 1 Sr at 2.71 Å
O ×1 at 0.7661 0.7638 0.2291; neighbours 2 Ti at 2.14–2.17 Å, 1 Eu at 2.62 Å, 1 Sr at 2.76 Å
O ×1 at 0.2772 0.2678 0.7423; neighbours 2 Ti at 1.81–2.11 Å, 1 Eu at 2.51 Å, 1 Sr at 2.63 Å
O ×1 at 0.1829 0.1816 0.2720; neighbours 2 Ti at 1.83 Å, 1 Sr at 2.48 Å
O ×1 at 0.5245 0.9913 0.4954; neighbours 2 Ti at 1.85–1.91 Å, 2 Sr at 2.52–2.91 Å
O ×1 at 0.4809 0.9988 0.0003; neighbours 2 Ti at 2.01–2.02 Å, 2 Eu at 2.55–2.90 Å
O ×1 at 0.9805 0.5082 0.4970; neighbours 2 Ti at 1.86–1.90 Å, 2 Sr at 2.62–2.82 Å
O ×1 at 0.0471 0.4874 0.0048; neighbours 2 Ti at 1.99–2.05 Å, 2 Eu at 2.54–2.91 Å
Volume 226.5 Å³ per formula unit, formation energy -50.74 eV per formula unit

---

### SrEuZrVO6
Space group F-43m (No. 216), 40 atoms in the conventional cell
Cell: a = 7.950 Å
Sr ×4 at 0.5000 0.5000 0.0000; neighbours 12 O at 2.81 Å
Eu ×4 at 0.5000 0.5000 0.5000; neighbours 12 O at 2.81 Å
Zr ×4 at 0.7500 0.7500 0.2500; neighbours 6 O at 2.06 Å
V ×4 at 0.7500 0.2500 0.2500; neighbours 6 O at 1.92 Å
O ×24 at 0.5089 0.2500 0.2500; neighbours 1 V at 1.92 Å, 1 Zr at 2.06 Å, 2 Eu at 2.81 Å, 2 Sr at 2.81 Å
Volume 125.6 Å³ per formula unit, formation energy -32.89 eV per formula unit

---

### Sr2EuWO6
Space group Fm-3m (No. 225), 40 atoms in the conventional cell
Cell: a = 8.341 Å
Sr ×8 at 0.2500 0.7500 0.2500; neighbours 12 O at 2.95 Å
Eu ×4 at 0.0000 0.5000 0.0000; neighbours 6 O at 2.23 Å
W ×4 at 0.0000 0.0000 0.0000; neighbours 6 O at 1.94 Å
O ×24 at 0.7670 0.0000 0.0000; neighbours 1 W at 1.94 Å, 1 Eu at 2.23 Å, 4 Sr at 2.95 Å
Volume 145.1 Å³ per formula unit, formation energy -29.08 eV per formula unit

---

### SrEuYWO6
Space group F-43m (No. 216), 40 atoms in the conventional cell
Cell: a = 8.251 Å
Sr ×4 at 0.5000 0.5000 0.5000; neighbours 12 O at 2.92 Å
Eu ×4 at 0.0000 0.0000 0.0000; neighbours 12 O at 2.92 Å
Y ×4 at 0.2500 0.2500 0.7500; neighbours 6 O at 2.18 Å
W ×4 at 0.2500 0.2500 0.2500; neighbours 6 O at 1.95 Å
O ×24 at 0.9859 0.2500 0.7500; neighbours 1 W at 1.95 Å, 1 Y at 2.18 Å, 2 Sr at 2.92 Å, 2 Eu at 2.92 Å
Volume 140.5 Å³ per formula unit, formation energy -30.78 eV per formula unit

---

### EuTaO4
Space group P2/c (No. 13), 12 atoms in the conventional cell
Cell: a = 5.166 Å, b = 5.494 Å, c = 5.350 Å, β = 96.70 °
Eu ×2 at 0.5000 0.2355 0.2500; neighbours 8 O at 2.32–2.54 Å
Ta ×2 at 0.0000 0.3086 0.7500; neighbours 6 O at 1.86–2.20 Å
O ×4 at 0.2287 0.4382 0.5079; neighbours 2 Ta at 1.98–2.20 Å, 2 Eu at 2.36–2.54 Å
O ×4 at 0.7538 0.9132 0.1044; neighbours 1 Ta at 1.86 Å, 2 Eu at 2.32–2.39 Å
Volume 75.4 Å³ per formula unit, formation energy -20.35 eV per formula unit

---

### EuTa2O6
Space group Pnma (No. 62), 36 atoms in the conventional cell
Cell: a = 11.008 Å, b = 7.605 Å, c = 5.580 Å
Eu ×4 at 0.4593 0.7500 0.9615; neighbours 8 O at 2.52–2.66 Å
Ta ×8 at 0.3576 0.0045 0.4638; neighbours 6 O at 1.90–2.12 Å
O ×8 at 0.5244 0.9650 0.2804; neighbours 2 Ta at 1.94–2.12 Å, 2 Eu at 2.52–2.56 Å
O ×8 at 0.2873 0.9496 0.1378; neighbours 2 Ta at 1.90–2.02 Å, 1 Eu at 2.62 Å
O ×4 at 0.3540 0.7500 0.5321; neighbours 2 Ta at 1.97 Å, 1 Eu at 2.66 Å
O ×4 at 0.1287 0.7500 0.8575; neighbours 2 Ta at 1.96 Å, 1 Eu at 2.58 Å
Volume 116.8 Å³ per formula unit, formation energy -29.60 eV per formula unit